## Crystal structures (computed, from a machine-learned potential, ±1.2 kcal/mol per atom)

RhPtZn2
Space group Fm-3m (No. 225), 16 atoms in the conventional cell
Cell: a = 6.007 Å
Zn ×8 at 0.7500 0.2500 0.2500; neighbours 4 Pt at 2.60 Å, 4 Rh at 2.60 Å, 6 Zn at 3.00 Å
Pt ×4 at 0.0000 0.0000 0.0000; neighbours 8 Zn at 2.60 Å, 6 Rh at 3.00 Å
Rh ×4 at 0.5000 0.5000 0.5000; neighbours 8 Zn at 2.60 Å, 6 Pt at 3.00 Å
Volume 54.2 Å³ per formula unit, formation energy -53 kcal/mol

---

ThCl4
Space group I4_1/a (No. 88), 20 atoms in the conventional cell, origin choice 2
Cell: a = 6.375 Å, c = 12.879 Å
Th ×4 at 0.0000 0.2500 0.1250; neighbours 8 Cl at 2.76–2.84 Å
Cl ×16 at 0.1619 0.0291 0.2988; neighbours 2 Th at 2.76–2.84 Å
Volume 130.8 Å³ per formula unit, formation energy -287 kcal/mol

---

Sr2Cu2NdGaO7
Space group Ima2 (No. 46), 52 atoms in the conventional cell
Cell: a = 22.794 Å, b = 5.520 Å, c = 5.411 Å
Sr ×8 at 0.1518 0.5173 0.5002; neighbours 9 O at 2.45–3.17 Å
Nd ×4 at 0.0000 0.5000 0.4964; neighbours 8 O at 2.42–2.48 Å
Ga ×4 at 0.2500 0.4289 0.0372; neighbours 4 O at 1.83–1.89 Å
Cu ×8 at 0.0758 0.4990 0.9963; neighbours 5 O at 1.94–2.32 Å
O ×4 at 0.2500 0.1230 0.8829; neighbours 2 Ga at 1.88 Å, 2 Sr at 2.45 Å
O ×8 at 0.0678 0.2504 0.7456; neighbours 2 Cu at 1.94 Å, 2 Nd at 2.47 Å, 2 Sr at 2.76–2.78 Å
O ×8 at 0.0648 0.7484 0.2475; neighbours 2 Cu at 1.95 Å, 2 Nd at 2.42–2.44 Å, 2 Sr at 2.72 Å
O ×8 at 0.1768 0.9531 0.4718; neighbours 1 Ga at 1.83 Å, 1 Cu at 2.32 Å, 4 Sr at 2.48–3.17 Å
Volume 170.2 Å³ per formula unit, formation energy -730 kcal/mol